Crystal structures (computed, machine-learned potential, ±0.05 eV per atom)

LiZrHg2
Space group Fm-3m (No. 225), 16 atoms in the conventional cell
Cell: a = 6.736 Å
Li ×4 at 0.5000 0.5000 0.0000; neighbours 8 Hg at 2.92 Å, 6 Zr at 3.37 Å
Zr ×4 at 0.0000 0.5000 0.0000; neighbours 8 Hg at 2.92 Å, 6 Li at 3.37 Å
Hg ×8 at 0.7500 0.2500 0.2500; neighbours 4 Zr at 2.92 Å, 4 Li at 2.92 Å
Volume 76.4 Å³ per formula unit, formation energy -1.40 eV per formula unit

Lu3Hg
Space group Pm-3m (No. 221), 4 atoms in the conventional cell
Cell: a = 4.659 Å
Lu ×3 at 0.0000 0.5000 0.5000; neighbours 14 Lu at 3.29–4.66 Å, 4 Hg at 3.29 Å
Hg ×1 at 0.0000 0.0000 0.0000; neighbours 12 Lu at 3.29 Å
Volume 101.1 Å³ per formula unit, formation energy -0.83 eV per formula unit

LuScHg2
Space group Fm-3m (No. 225), 16 atoms in the conventional cell
Cell: a = 7.062 Å
Lu ×4 at 0.0000 0.0000 0.0000; neighbours 8 Hg at 3.06 Å, 6 Sc at 3.53 Å
Sc ×4 at 0.0000 0.5000 0.0000; neighbours 8 Hg at 3.06 Å, 6 Lu at 3.53 Å
Hg ×8 at 0.7500 0.2500 0.2500; neighbours 4 Sc at 3.06 Å, 4 Lu at 3.06 Å
Volume 88.1 Å³ per formula unit, formation energy -2.37 eV per formula unit

TbLuHg2
Space group Fm-3m (No. 225), 16 atoms in the conventional cell
Cell: a = 7.272 Å
Tb ×4 at 0.5000 0.5000 0.0000; neighbours 8 Hg at 3.15 Å, 6 Lu at 3.64 Å
Lu ×4 at 0.0000 0.5000 0.0000; neighbours 8 Hg at 3.15 Å, 6 Tb at 3.64 Å
Hg ×8 at 0.2500 0.7500 0.7500; neighbours 4 Lu at 3.15 Å, 4 Tb at 3.15 Å
Volume 96.1 Å³ per formula unit, formation energy -2.50 eV per formula unit